## Crystal structures (calculated, from a machine-learned potential, ±5 kJ/mol per atom)

CsB3GeO7
Space group Pna2_1 (No. 33), 48 atoms in the conventional cell
Cell: a = 9.499 Å, b = 9.710 Å, c = 6.987 Å
Cs ×4; neighbours 12 O at 2.96–3.82 Å
Ge ×4; neighbours 4 O at 1.72–1.76 Å
B ×4; neighbours 3 O at 1.34–1.40 Å
B ×4; neighbours 3 O at 1.34–1.38 Å
B ×4; neighbours 4 O at 1.46–1.49 Å
O ×4; neighbours 1 B at 1.46 Å, 1 Ge at 1.72 Å, 1 Cs at 3.30 Å
O ×4; neighbours 1 B at 1.46 Å, 1 Ge at 1.72 Å, 2 Cs at 3.05–3.28 Å
O ×4; neighbours 2 B at 1.34–1.49 Å, 1 Cs at 3.11 Å
O ×4; neighbours 2 B at 1.38–1.40 Å, 2 Cs at 3.22–3.54 Å
O ×4; neighbours 2 B at 1.34–1.46 Å, 1 Cs at 2.96 Å
O ×4; neighbours 1 B at 1.37 Å, 1 Ge at 1.76 Å, 3 Cs at 3.25–3.82 Å
O ×4; neighbours 1 B at 1.37 Å, 1 Ge at 1.76 Å, 2 Cs at 3.31–3.35 Å
Volume 161.1 Å³ per formula unit, formation energy -2944 kJ/mol

CsB6H6
Space group Fm-3 (No. 202), 104 atoms in the conventional cell
Cell: a = 11.109 Å
Cs ×8; neighbours 12 H at 3.07 Å, 12 B at 3.62 Å
B ×48; neighbours 1 H at 1.20 Å, 5 B at 1.77 Å, 2 Cs at 3.62 Å
H ×48; neighbours 1 B at 1.20 Å, 2 Cs at 3.07 Å
Volume 171.4 Å³ per formula unit, formation energy -500 kJ/mol
Same arrangement of atoms: RbB6H6, KB6H6

---

## Crystal structures (±0.05 eV/atom)

### CsBH4
Space group F-43m (No. 216), 24 atoms in the conventional cell
Cell: a = 7.216 Å
Cs ×4 at 0.5000 0.5000 0.0000; neighbours 12 H at 3.07 Å, 6 B at 3.61 Å
B ×4 at 0.0000 0.0000 0.5000; neighbours 4 H at 1.23 Å, 6 Cs at 3.61 Å
H ×16 at 0.5980 0.5980 0.4020; neighbours 1 B at 1.23 Å, 3 Cs at 3.07 Å
Volume 93.9 Å³ per formula unit, formation energy -0.453 eV/atom

### CsB3H8
Space group Cmcm (No. 63), 48 atoms in the conventional cell
Cell: a = 7.217 Å, b = 8.458 Å, c = 8.676 Å
Cs ×4 at 0.0000 0.1780 0.7500; neighbours 22 H at 2.92–3.89 Å, 11 B at 3.45–3.82 Å
B ×4 at 0.0000 0.5991 0.7500; neighbours 4 H at 1.20–1.48 Å, 2 B at 1.77 Å, 3 Cs at 3.56–3.67 Å
B ×8 at 0.0000 0.7791 0.6457; neighbours 3 H at 1.21–1.26 Å, 2 B at 1.77–1.81 Å, 4 Cs at 3.45–3.82 Å
H ×8 at 0.0000 0.6438 0.9147; neighbours 2 B at 1.26–1.48 Å, 3 Cs at 3.28–3.89 Å
H ×8 at 0.6395 0.0221 0.7500; neighbours 1 B at 1.20 Å, 2 Cs at 2.92–3.08 Å
H ×16 at 0.1413 0.1614 0.4003; neighbours 1 B at 1.21 Å, 3 Cs at 3.20–3.31 Å
Volume 132.4 Å³ per formula unit, formation energy -0.265 eV/atom

### Cs3H12B12I
Space group R-3m (No. 166), 84 atoms in the conventional cell
Cell: a = 10.521 Å, c = 11.773 Å
Cs ×9 at 0.1667 0.8333 0.3333; neighbours 10 H at 3.11–3.38 Å, 2 I at 3.62 Å, 10 B at 3.72–3.93 Å
B ×18 at 0.1126 0.0563 0.1141; neighbours 1 H at 1.20 Å, 5 B at 1.78 Å, 2 Cs at 3.72 Å
B ×18 at 0.5155 0.7578 0.6396; neighbours 1 H at 1.20 Å, 5 B at 1.78 Å, 3 Cs at 3.86–3.93 Å
H ×18 at 0.8072 0.9036 0.8055; neighbours 1 B at 1.20 Å, 2 Cs at 3.11 Å
H ×18 at 0.6446 0.8223 0.6197; neighbours 1 B at 1.20 Å, 3 Cs at 3.19–3.38 Å
I ×3 at 0.0000 0.0000 0.5000; neighbours 6 Cs at 3.62 Å
Volume 376.2 Å³ per formula unit, formation energy -0.505 eV/atom

### CsNaH12B4O13
Space group P2_1/c (No. 14), 124 atoms in the conventional cell
Cell: a = 8.153 Å, b = 11.469 Å, c = 12.703 Å, β = 92.73 °
Cs ×4 at 0.4698 0.3759 0.3716; neighbours 12 O at 3.06–3.88 Å
Na ×4 at 0.3531 0.0889 0.5403; neighbours 6 O at 2.31–2.49 Å
B ×4 at 0.1400 0.5911 0.4019; neighbours 3 O at 1.36 Å
B ×4 at 0.1322 0.6914 0.2340; neighbours 4 O at 1.44–1.50 Å
B ×4 at 0.8949 0.8113 0.2873; neighbours 3 O at 1.37 Å
B ×4 at 0.8819 0.6019 0.2866; neighbours 4 O at 1.44–1.51 Å
H ×4 at 0.1544 0.5043 0.5344; neighbours 1 O at 0.98 Å
H ×4 at 0.1981 0.6713 0.0866; neighbours 1 O at 0.96 Å
H ×4 at 0.8897 0.9843 0.3025; neighbours 1 O at 0.99 Å
H ×4 at 0.8147 0.4375 0.2657; neighbours 1 O at 0.97 Å
H ×4 at 0.0988 0.1979 0.4065; neighbours 1 O at 0.97 Å
H ×4 at 0.1115 0.2865 0.5001; neighbours 1 O at 0.97 Å
H ×4 at 0.3937 0.2816 0.6439; neighbours 1 O at 0.97 Å
H ×4 at 0.5847 0.2918 0.6323; neighbours 1 O at 0.98 Å
H ×4 at 0.4012 0.0479 0.3246; neighbours 1 O at 0.98 Å
H ×4 at 0.5720 0.1100 0.3511; neighbours 1 O at 0.97 Å
H ×4 at 0.1793 0.8883 0.4048; neighbours 1 O at 0.97 Å
H ×4 at 0.0867 0.9975 0.4304; neighbours 1 O at 0.97 Å
O ×4 at 0.2263 0.6490 0.3290; neighbours 2 B at 1.36–1.48 Å, 1 Cs at 3.73 Å
O ×4 at 0.0558 0.8061 0.2618; neighbours 2 B at 1.37–1.50 Å
O ×4 at 0.7982 0.7144 0.2933; neighbours 2 B at 1.37–1.46 Å, 1 Cs at 3.49 Å
O ×4 at 0.9731 0.5787 0.3906; neighbours 2 B at 1.37–1.51 Å
O ×4 at 0.0018 0.6085 0.2041; neighbours 2 B at 1.46 Å
O ×4 at 0.2264 0.5452 0.4871; neighbours 1 H at 0.98 Å, 1 B at 1.37 Å, 2 Cs at 3.12–3.18 Å
O ×4 at 0.2450 0.7053 0.1507; neighbours 1 H at 0.96 Å, 1 B at 1.44 Å, 1 Cs at 3.06 Å
O ×4 at 0.8193 0.9150 0.3086; neighbours 1 H at 0.99 Å, 1 B at 1.37 Å, 1 Na at 2.43 Å, 1 Cs at 3.24 Å
O ×4 at 0.7598 0.5127 0.2678; neighbours 1 H at 0.97 Å, 1 B at 1.44 Å, 1 Cs at 3.18 Å
O ×4 at 0.1728 0.2305 0.4611; neighbours 2 H at 0.97 Å, 1 Na at 2.38 Å, 1 Cs at 3.19 Å
O ×4 at 0.4846 0.2556 0.6027; neighbours 2 H at 0.97 Å, 1 Na at 2.31 Å, 2 Cs at 3.24–3.74 Å
O ×4 at 0.4864 0.0621 0.3801; neighbours 2 H at 0.97 Å, 2 Na at 2.37 Å, 2 Cs at 3.60–3.88 Å
O ×4 at 0.1606 0.9404 0.4627; neighbours 2 H at 0.97 Å, 1 Na at 2.49 Å
Volume 296.6 Å³ per formula unit, formation energy -1.784 eV/atom

### CsNaH4B10O18
Space group Pc (No. 7), 68 atoms in the conventional cell
Cell: a = 7.574 Å, b = 8.999 Å, c = 11.827 Å, β = 115.78 °
Cs ×2 at 0.5119 0.8223 0.2515; neighbours 12 O at 3.01–3.69 Å
Na ×2 at 0.0478 0.4147 0.7489; neighbours 5 O at 2.28–2.97 Å
B ×2 at 0.6967 0.5423 0.9716; neighbours 3 O at 1.34–1.39 Å
B ×2 at 0.3037 0.5381 0.5317; neighbours 3 O at 1.35–1.39 Å
B ×2 at 0.4577 0.7341 0.9220; neighbours 3 O at 1.34–1.38 Å
B ×2 at 0.5423 0.7317 0.5810; neighbours 3 O at 1.34–1.39 Å
B ×2 at 0.0031 0.0873 0.7487; neighbours 4 O at 1.46 Å
B ×2 at 0.0878 0.1521 0.9674; neighbours 3 O at 1.35–1.38 Å
B ×2 at 0.9127 0.1478 0.5282; neighbours 3 O at 1.35–1.38 Å
B ×2 at 0.4974 0.6060 0.7518; neighbours 4 O at 1.46–1.48 Å
B ×2 at 0.2558 0.9547 0.9226; neighbours 3 O at 1.34–1.39 Å
B ×2 at 0.7460 0.9523 0.5776; neighbours 3 O at 1.34–1.39 Å
H ×2 at 0.1546 0.2169 0.1413; neighbours 1 O at 0.97 Å
H ×2 at 0.8379 0.2175 0.3538; neighbours 1 O at 0.97 Å
H ×2 at 0.9053 0.3870 0.0420; neighbours 1 O at 0.97 Å
H ×2 at 0.0926 0.3827 0.4552; neighbours 1 O at 0.97 Å
O ×2 at 0.6122 0.6551 0.0112; neighbours 2 B at 1.38 Å, 1 Cs at 3.58 Å
O ×2 at 0.3911 0.6492 0.4919; neighbours 2 B at 1.39 Å, 1 Na at 2.97 Å, 1 Cs at 3.69 Å
O ×2 at 0.8428 0.4670 0.0669; neighbours 1 H at 0.97 Å, 1 B at 1.37 Å, 1 Na at 2.30 Å
O ×2 at 0.1630 0.4610 0.4350; neighbours 1 H at 0.97 Å, 1 B at 1.37 Å, 1 Na at 2.28 Å
O ×2 at 0.6365 0.5105 0.8493; neighbours 2 B at 1.34–1.46 Å, 1 Cs at 3.20 Å
O ×2 at 0.3563 0.5103 0.6539; neighbours 2 B at 1.35–1.47 Å, 1 Cs at 3.24 Å
O ×2 at 0.1767 0.9920 0.8009; neighbours 2 B at 1.34–1.46 Å, 1 Cs at 3.30 Å
O ×2 at 0.8292 0.9916 0.6989; neighbours 2 B at 1.34–1.47 Å, 1 Cs at 3.20 Å
O ×2 at 0.3878 0.7045 0.7989; neighbours 2 B at 1.34–1.48 Å
O ×2 at 0.6060 0.7055 0.7040; neighbours 2 B at 1.34–1.48 Å
O ×2 at 0.3889 0.8430 0.9736; neighbours 2 B at 1.36 Å, 1 Cs at 3.01 Å
O ×2 at 0.6130 0.8396 0.5293; neighbours 2 B at 1.37 Å, 1 Cs at 3.04 Å
O ×2 at 0.0630 0.2386 0.0548; neighbours 1 H at 0.97 Å, 1 B at 1.37 Å
O ×2 at 0.9338 0.2350 0.4400; neighbours 1 H at 0.97 Å, 1 B at 1.37 Å
O ×2 at 0.2134 0.0324 0.0091; neighbours 2 B at 1.38 Å, 1 Cs at 3.36 Å
O ×2 at 0.7852 0.0287 0.4889; neighbours 2 B at 1.38 Å, 1 Cs at 3.25 Å
O ×2 at 0.9912 0.1867 0.8441; neighbours 2 B at 1.35–1.47 Å, 1 Na at 2.47 Å, 1 Cs at 3.31 Å
O ×2 at 0.0163 0.1817 0.6511; neighbours 2 B at 1.35–1.47 Å, 1 Na at 2.36 Å, 1 Cs at 3.41 Å
Volume 363.0 Å³ per formula unit, formation energy -2.445 eV/atom

### CsH8B5O12
Space group C2/c (No. 15), 104 atoms in the conventional cell
Cell: a = 7.998 Å, b = 12.024 Å, c = 11.751 Å, β = 93.79 °
Cs ×4 at 0.5000 0.7767 0.7500; neighbours 12 O at 3.08–4.05 Å
B ×4 at 0.5000 0.7195 0.2500; neighbours 4 O at 1.47 Å
B ×8 at 0.3737 0.6368 0.0708; neighbours 3 O at 1.36–1.38 Å
B ×8 at 0.5673 0.7859 0.0577; neighbours 3 O at 1.36–1.38 Å
H ×8 at 0.7045 0.0938 0.7446; neighbours 1 O at 0.97 Å
H ×8 at 0.8153 0.9854 0.7525; neighbours 1 O at 0.97 Å
H ×8 at 0.7801 0.0578 0.9350; neighbours 1 O at 0.99 Å
H ×8 at 0.6959 0.9213 0.0201; neighbours 1 O at 0.97 Å
O ×8 at 0.4638 0.7065 0.0049; neighbours 2 B at 1.38 Å, 1 Cs at 3.14 Å
O ×8 at 0.5886 0.7917 0.1732; neighbours 2 B at 1.36–1.47 Å, 1 Cs at 3.45 Å
O ×8 at 0.3784 0.6473 0.1860; neighbours 2 B at 1.36–1.47 Å, 1 Cs at 3.30 Å
O ×8 at 0.7757 0.0570 0.0186; neighbours 1 H at 0.99 Å, 1 B at 1.36 Å
O ×8 at 0.6413 0.8560 0.9860; neighbours 1 H at 0.97 Å, 1 B at 1.36 Å, 1 Cs at 3.08 Å
O ×8 at 0.7871 0.0529 0.7925; neighbours 2 H at 0.97 Å, 2 Cs at 3.24–4.05 Å
Volume 281.9 Å³ per formula unit, formation energy -1.996 eV/atom